Crystal structures (calculated, ±0.03 eV per atom)

Li3V3P8O29
Space group P1 (No. 1), 86 atoms in the conventional cell
Cell: a = 9.447 Å, b = 9.452 Å, c = 14.154 Å, α = 85.36 °, β = 85.16 °, γ = 61.47 °
Li: neighbours 4 O at 1.84–2.28 Å
V: neighbours 6 O at 1.77–2.08 Å
P: neighbours 4 O at 1.45–1.61 Å
O: neighbours 1 to 2 P at 1.45–1.61 Å, 0 to 2 Li at 1.84–2.28 Å, 0 to 1 V at 1.77–2.08 Å
Volume 552.6 Å³ per formula unit, formation energy -101.19 eV per formula unit

---

Li9V3P8O29
Space group P1 (No. 1), 98 atoms in the conventional cell
Cell: a = 9.668 Å, b = 9.682 Å, c = 13.528 Å, α = 89.40 °, β = 89.77 °, γ = 60.61 °
Li: neighbours 3 to 6 O at 1.83–2.33 Å
V: neighbours 5 to 6 O at 1.81–2.20 Å
P: neighbours 4 O at 1.48–1.60 Å
O: neighbours 1 to 2 P at 1.48–1.60 Å, 0 to 3 Li at 1.83–2.33 Å, 0 to 2 V at 1.81–2.20 Å
Volume 551.6 Å³ per formula unit, formation energy -127.72 eV per formula unit

---

Li5VP4O14
Space group P-1 (No. 2), 48 atoms in the conventional cell
Cell: a = 6.879 Å, b = 8.660 Å, c = 8.866 Å, α = 77.45 °, β = 76.75 °, γ = 70.70 °
Li ×2 at 0.2945 0.1710 0.2773
Li ×2 at 0.2376 0.2360 0.6074
Li ×2 at 0.7653 0.2566 0.1302
Li ×2 at 0.0314 0.5330 0.1269
Li ×2 at 0.3517 0.4367 0.3225
V ×2 at 0.8743 0.1271 0.7629
P ×2 at 0.1805 0.1159 0.9815
P ×2 at 0.6884 0.1163 0.4485
P ×2 at 0.4263 0.3385 0.9489
P ×2 at 0.8765 0.3858 0.4295
O ×2 at 0.1800 0.0084 0.6595
O ×2 at 0.0907 0.1399 0.1513
O ×2 at 0.7767 0.0674 0.0126
O ×2 at 0.7274 0.0655 0.6171
O ×2 at 0.0422 0.2271 0.8641
O ×2 at 0.4620 0.1705 0.4325
O ×2 at 0.3883 0.1665 0.9310
O ×2 at 0.0750 0.3856 0.3133
O ×2 at 0.4669 0.3179 0.1136
O ×2 at 0.7619 0.2792 0.3724
O ×2 at 0.6135 0.3413 0.8187
O ×2 at 0.9350 0.2933 0.5876
O ×2 at 0.2258 0.4775 0.9263
O ×2 at 0.2785 0.4485 0.5567
Volume 239.7 Å³ per formula unit, formation energy -62.11 eV per formula unit

---

Li3V3P8O29
Space group C2 (No. 5), 172 atoms in the conventional cell
Cell: a = 16.470 Å, b = 9.488 Å, c = 14.132 Å, β = 92.12 °
Li ×4 at 0.1659 0.9142 0.8043
Li ×4 at 0.4689 0.2719 0.3036
Li ×4 at 0.4717 0.5728 0.7505
V ×2 at 0.5000 0.9206 0.0000
V ×2 at 0.0000 0.5679 0.5000
V ×4 at 0.2201 0.2373 0.5218
V ×4 at 0.2777 0.2616 0.9730
P ×4 at 0.1644 0.9426 0.5943
P ×4 at 0.1629 0.0589 0.0982
P ×4 at 0.3985 0.6544 0.0882
P ×4 at 0.3300 0.9660 0.8916
P ×4 at 0.3308 0.0316 0.3854
P ×4 at 0.4506 0.7696 0.5845
P ×4 at 0.3979 0.3374 0.5885
P ×4 at 0.4486 0.2193 0.0833
O ×4 at 0.0598 0.9159 0.3348
O ×4 at 0.1802 0.8938 0.0992
O ×4 at 0.0730 0.0616 0.8340
O ×4 at 0.1794 0.1040 0.6010
O ×4 at 0.2426 0.8736 0.5668
O ×4 at 0.2825 0.8974 0.9732
O ×4 at 0.3097 0.7015 0.1013
O ×4 at 0.3771 0.6032 0.8169
O ×4 at 0.3647 0.7106 0.5674
O ×4 at 0.2803 0.1059 0.4641
O ×4 at 0.2397 0.1322 0.0693
O ×4 at 0.3360 0.8740 0.4207
O ×4 at 0.2842 0.9478 0.8012
O ×4 at 0.2983 0.0492 0.2890
O ×4 at 0.4175 0.9113 0.9020
O ×4 at 0.3097 0.2952 0.6014
O ×4 at 0.3372 0.1263 0.9204
O ×4 at 0.4489 0.7868 0.0712
O ×2 at 0.0000 0.2064 0.5000
O ×4 at 0.0105 0.2372 0.3239
O ×4 at 0.4471 0.9320 0.5622
O ×4 at 0.4186 0.0885 0.4026
O ×4 at 0.4441 0.0581 0.0596
O ×4 at 0.3643 0.2868 0.0716
O ×4 at 0.1006 0.0696 0.0082
O ×4 at 0.3737 0.3861 0.3206
O ×4 at 0.4469 0.2021 0.5703
O ×4 at 0.0126 0.7448 0.8233
O ×2 at 0.5000 0.2829 0.0000
O ×4 at 0.1005 0.9255 0.5073
Volume 551.7 Å³ per formula unit, formation energy -101.12 eV per formula unit

---

Li3V3P8O29
Space group Cc (No. 9), 172 atoms in the conventional cell
Cell: a = 16.480 Å, b = 9.486 Å, c = 14.222 Å, β = 91.68 °
Li ×4 at 0.8376 0.9104 0.9468
Li ×4 at 0.9639 0.2366 0.5625
Li ×4 at 0.5230 0.5750 0.0026
V ×4 at 0.7179 0.2680 0.7636
V ×4 at 0.7770 0.2490 0.2214
V ×4 at 0.5037 0.9208 0.7633
P ×4 at 0.5425 0.7767 0.1730
P ×4 at 0.6011 0.6587 0.6608
P ×4 at 0.6761 0.9696 0.8551
P ×4 at 0.6587 0.4454 0.3435
P ×4 at 0.8360 0.9480 0.1559
P ×4 at 0.8950 0.1580 0.8383
P ×4 at 0.8372 0.4620 0.6324
P ×4 at 0.9432 0.2845 0.3408
O ×4 at 0.9757 0.2586 0.4358
O ×4 at 0.5611 0.7994 0.6854
O ×4 at 0.6160 0.6028 0.9257
O ×4 at 0.6297 0.7178 0.1825
O ×4 at 0.5474 0.9379 0.1911
O ×4 at 0.5847 0.9223 0.8523
O ×4 at 0.6679 0.8731 0.3276
O ×4 at 0.6920 0.6907 0.6446
O ×4 at 0.7219 0.9448 0.9436
O ×4 at 0.7579 0.8766 0.1806
O ×4 at 0.7141 0.8912 0.7715
O ×4 at 0.5994 0.4367 0.2516
O ×4 at 0.5566 0.4099 0.0825
O ×4 at 0.6798 0.3936 0.8459
O ×4 at 0.8224 0.8890 0.6508
O ×4 at 0.9182 0.9360 0.4169
O ×4 at 0.7363 0.3707 0.3155
O ×4 at 0.7722 0.3963 0.7004
O ×4 at 0.8121 0.2259 0.8416
O ×4 at 0.8755 0.1054 0.5713
O ×4 at 0.8986 0.0706 0.7427
O ×4 at 0.8595 0.2184 0.3222
O ×4 at 0.8401 0.3802 0.1710
O ×4 at 0.8130 0.5475 0.0333
O ×4 at 0.9183 0.3937 0.6613
O ×4 at 0.9581 0.2775 0.8251
O ×4 at 0.5000 0.7177 0.2644
O ×4 at 0.5005 0.7327 0.0861
O ×4 at 0.9411 0.4462 0.3169
Volume 555.6 Å³ per formula unit, formation energy -101.30 eV per formula unit

---

Li4V3P8O29
Space group P1 (No. 1), 88 atoms in the conventional cell
Cell: a = 9.533 Å, b = 9.547 Å, c = 14.013 Å, α = 87.66 °, β = 89.90 °, γ = 60.11 °
Li: neighbours 4 to 5 O at 1.83–2.48 Å
V: neighbours 6 O at 1.78–2.00 Å
P: neighbours 4 O at 1.46–1.62 Å
O: neighbours 1 to 2 P at 1.46–1.62 Å, 0 to 2 Li at 1.83–2.48 Å, 0 to 1 V at 1.78–2.00 Å
Volume 552.3 Å³ per formula unit, formation energy -106.53 eV per formula unit

---

Li4VP2O9
Space group Pnma (No. 62), 64 atoms in the conventional cell
Cell: a = 6.841 Å, b = 13.252 Å, c = 10.212 Å
Li ×8 at 0.6473 0.4211 0.3892
Li ×8 at 0.5951 0.4563 0.8141
V ×4 at 0.5677 0.7500 0.7735
P ×8 at 0.7095 0.0797 0.1050
O ×8 at 0.4702 0.8505 0.8954
O ×8 at 0.6795 0.4988 0.2148
O ×4 at 0.7008 0.2500 0.3187
O ×8 at 0.7334 0.0305 0.9726
O ×8 at 0.6035 0.6410 0.6369
Volume 231.5 Å³ per formula unit, formation energy -40.79 eV per formula unit

---

LiVP4O12
Space group P2_1/c (No. 14), 72 atoms in the conventional cell
Cell: a = 7.460 Å, b = 8.764 Å, c = 14.577 Å, β = 110.04 °
Li ×4 at 0.6018 0.0971 0.5667
V ×4 at 0.1424 0.1489 0.1444
P ×4 at 0.1591 0.7885 0.0746
P ×4 at 0.8410 0.5407 0.7274
P ×4 at 0.7702 0.7508 0.5519
P ×4 at 0.4538 0.5664 0.1975
O ×4 at 0.6458 0.8839 0.5471
O ×4 at 0.7453 0.6315 0.6286
O ×4 at 0.3350 0.5576 0.2698
O ×4 at 0.1123 0.8133 0.9678
O ×4 at 0.9100 0.6410 0.8147
O ×4 at 0.0122 0.3011 0.9054
O ×4 at 0.2090 0.9235 0.1391
O ×4 at 0.0169 0.9312 0.7843
O ×4 at 0.3171 0.6620 0.1057
O ×4 at 0.3806 0.1675 0.2526
O ×4 at 0.4862 0.4175 0.1608
O ×4 at 0.2589 0.1665 0.0412
Volume 223.8 Å³ per formula unit, formation energy -44.50 eV per formula unit